## Crystal structures (calculated, machine-learned potential, ±5 kJ/mol per atom)

### LiNiH12S2O14
Space group P2_1 (No. 4), 60 atoms in the conventional cell
Cell: a = 5.649 Å, b = 11.960 Å, c = 8.674 Å, β = 105.47 °
Li ×2 at 0.1834 0.0734 0.1950; neighbours 4 O at 1.99–2.11 Å
Ni ×2 at 0.5239 0.0014 0.7569; neighbours 6 O at 1.83–2.03 Å
H ×2 at 0.5661 0.8149 0.6517; neighbours 1 O at 0.98 Å
H ×2 at 0.1885 0.8640 0.7079; neighbours 1 O at 1.02 Å
H ×2 at 0.8369 0.0617 0.6418; neighbours 1 O at 1.00 Å
H ×2 at 0.5258 0.3971 0.4992; neighbours 1 O at 1.00 Å
H ×2 at 0.5866 0.6195 0.5125; neighbours 1 O at 0.97 Å
H ×2 at 0.1730 0.0896 0.5367; neighbours 1 O at 0.98 Å
H ×2 at 0.5324 0.6870 0.1307; neighbours 1 O at 1.00 Å
H ×2 at 0.1645 0.6477 0.2163; neighbours 1 O at 1.01 Å
H ×2 at 0.7947 0.4412 0.1321; neighbours 1 O at 0.99 Å
H ×2 at 0.6094 0.1062 0.0103; neighbours 1 O at 0.99 Å
H ×2 at 0.6322 0.8724 0.0193; neighbours 1 O at 0.98 Å
H ×2 at 0.1293 0.4122 0.0250; neighbours 1 O at 0.98 Å
S ×2 at 0.2355 0.6475 0.6706; neighbours 4 O at 1.46–1.49 Å
S ×2 at 0.2764 0.8615 0.1789; neighbours 4 O at 1.46–1.50 Å
O ×2 at 0.6948 0.4262 0.6732; neighbours 1 S at 1.47 Å, 1 Li at 2.11 Å
O ×2 at 0.2253 0.9412 0.7574; neighbours 2 H at 0.99–1.02 Å, 1 Ni at 1.83 Å
O ×2 at 0.5801 0.8906 0.6129; neighbours 2 H at 0.98–1.00 Å, 1 Ni at 1.90 Å
O ×2 at 0.1191 0.7559 0.6224; neighbours 1 S at 1.46 Å
O ×2 at 0.5070 0.6591 0.7023; neighbours 1 S at 1.49 Å, 1 Li at 2.02 Å
O ×2 at 0.3482 0.1070 0.5792; neighbours 2 H at 0.97 Å, 1 Ni at 2.03 Å
O ×2 at 0.1426 0.5662 0.5411; neighbours 1 S at 1.47 Å
O ×2 at 0.8279 0.1074 0.1836; neighbours 1 S at 1.48 Å, 1 Li at 2.03 Å
O ×2 at 0.1814 0.5662 0.2473; neighbours 2 H at 1.00 Å, 1 Ni at 1.85 Å
O ×2 at 0.5223 0.6083 0.0917; neighbours 2 H at 0.99 Å, 1 Ni at 1.90 Å
O ×2 at 0.1033 0.7692 0.1657; neighbours 1 S at 1.46 Å
O ×2 at 0.5140 0.8205 0.1629; neighbours 1 S at 1.47 Å
O ×2 at 0.3028 0.3942 0.0707; neighbours 2 H at 0.98 Å, 1 Ni at 2.01 Å
O ×2 at 0.1733 0.9445 0.0479; neighbours 1 S at 1.50 Å, 1 Li at 1.99 Å
Volume 282.4 Å³ per formula unit, formation energy −3734 kJ/mol

---

### LiHO
Space group P4/nmm (No. 129), 6 atoms in the conventional cell, origin choice 2
Cell: a = 3.499 Å, c = 4.346 Å
Li ×2 at 0.2500 0.7500 0.5000; neighbours 4 O at 1.94 Å
H ×2 at 0.2500 0.2500 0.0856; neighbours 1 O at 0.96 Å
O ×2 at 0.2500 0.2500 0.3060; neighbours 1 H at 0.96 Å, 4 Li at 1.94 Å
Volume 26.6 Å³ per formula unit, formation energy −501 kJ/mol

---

Li3VH16O12
Space group P1 (No. 1), 32 atoms in the conventional cell
Cell: a = 5.897 Å, b = 6.483 Å, c = 7.271 Å, α = 89.01 °, β = 89.45 °, γ = 88.99 °
Li ×1 at 0.5963 0.7360 0.0674; neighbours 4 O at 1.95–1.96 Å
Li ×1 at 0.0053 0.2315 0.3545; neighbours 4 O at 1.94–1.97 Å
Li ×1 at 0.5034 0.1211 0.5893; neighbours 4 O at 1.92–1.97 Å
V ×1 at 0.0884 0.6145 0.8549; neighbours 4 O at 1.72 Å
H ×1 at 0.3527 0.5849 0.3130; neighbours 1 O at 0.98 Å
H ×1 at 0.5396 0.6992 0.4187; neighbours 1 O at 0.98 Å
H ×1 at 0.5507 0.1167 0.9779; neighbours 1 O at 0.98 Å
H ×1 at 0.3523 0.0455 0.1024; neighbours 1 O at 0.98 Å
H ×1 at 0.0406 0.6056 0.4522; neighbours 1 O at 0.99 Å
H ×1 at 0.0024 0.6013 0.2350; neighbours 1 O at 0.99 Å
H ×1 at 0.0446 0.1921 0.0155; neighbours 1 O at 0.99 Å
H ×1 at 0.0027 0.9634 0.0868; neighbours 1 O at 0.99 Å
H ×1 at 0.1204 0.9785 0.5998; neighbours 1 O at 0.99 Å
H ×1 at 0.1166 0.2078 0.6693; neighbours 1 O at 0.99 Å
H ×1 at 0.6213 0.1525 0.2684; neighbours 1 O at 0.99 Å
H ×1 at 0.6251 0.3705 0.3546; neighbours 1 O at 0.98 Å
H ×1 at 0.5023 0.4098 0.8304; neighbours 1 O at 0.99 Å
H ×1 at 0.7498 0.3196 0.8039; neighbours 1 O at 0.99 Å
H ×1 at 0.5040 0.7629 0.7171; neighbours 1 O at 0.99 Å
H ×1 at 0.7504 0.8018 0.6391; neighbours 1 O at 0.99 Å
O ×1 at 0.0266 0.7402 0.6515; neighbours 1 V at 1.72 Å
O ×1 at 0.0258 0.3583 0.8350; neighbours 1 V at 1.72 Å
O ×1 at 0.3728 0.6348 0.8970; neighbours 1 V at 1.72 Å, 1 Li at 1.95 Å
O ×1 at 0.9246 0.7177 0.0287; neighbours 1 V at 1.72 Å, 1 Li at 1.96 Å
O ×1 at 0.5147 0.6170 0.3089; neighbours 2 H at 0.98 Å, 1 Li at 1.96 Å
O ×1 at 0.5172 0.0298 0.0864; neighbours 2 H at 0.98 Å, 1 Li at 1.96 Å
O ×1 at 0.0686 0.5243 0.3403; neighbours 2 H at 0.99 Å, 1 Li at 1.94 Å
O ×1 at 0.0652 0.0971 0.1224; neighbours 2 H at 0.99 Å, 1 Li at 1.94 Å
O ×1 at 0.1705 0.1195 0.5667; neighbours 2 H at 0.99 Å, 2 Li at 1.96–1.97 Å
O ×1 at 0.6716 0.2263 0.3777; neighbours 2 H at 0.98 Å, 2 Li at 1.94–1.97 Å
O ×1 at 0.5878 0.2844 0.7945; neighbours 2 H at 0.99 Å, 1 Li at 1.92 Å
O ×1 at 0.5882 0.8355 0.6184; neighbours 2 H at 0.99 Å, 1 Li at 1.92 Å
Volume 277.9 Å³ per formula unit, formation energy -4533 kJ/mol

Li4OsH6
Space group R-3c (No. 167), 66 atoms in the conventional cell
Cell: a = 8.112 Å, c = 9.975 Å
Li ×6 at 0.3333 0.6667 0.9167; neighbours 6 H at 2.05 Å
Li ×18 at 0.3892 0.3892 0.2500; neighbours 8 H at 2.10–2.35 Å
H ×36 at 0.4801 0.8565 0.0668; neighbours 1 Os at 1.72 Å, 5 Li at 2.05–2.35 Å
Os ×6 at 0.3333 0.6667 0.1667; neighbours 6 H at 1.72 Å
Volume 94.8 Å³ per formula unit, formation energy -443 kJ/mol

LiPH2
Space group P1 (No. 1), 4 atoms in the conventional cell
Cell: a = 3.989 Å, b = 4.197 Å, c = 4.517 Å, α = 115.16 °, β = 92.10 °, γ = 117.66 °
Li ×1 at 0.2485 0.0861 0.0861; neighbours 2 H at 2.18–2.22 Å, 3 P at 2.49–2.71 Å
P ×1 at 0.9315 0.4901 0.4895; neighbours 2 H at 1.42 Å, 3 Li at 2.49–2.71 Å
H ×1 at 0.2633 0.6754 0.3783; neighbours 1 P at 1.43 Å, 1 Li at 2.22 Å
H ×1 at 0.0566 0.2485 0.5461; neighbours 1 P at 1.42 Å, 1 Li at 2.18 Å
Volume 58.0 Å³ per formula unit, formation energy -91 kJ/mol

LiPdH
Space group P4/mmm (No. 123), 3 atoms in the conventional cell
Cell: a = 2.726 Å, c = 4.784 Å
Li ×1 at 0.5000 0.5000 0.5000; neighbours 4 Li at 2.73 Å
H ×1 at 0.0000 0.0000 0.0000; neighbours 4 Pd at 1.93 Å
Pd ×1 at 0.5000 0.5000 0.0000; neighbours 4 H at 1.93 Å
Volume 35.5 Å³ per formula unit, formation energy -30 kJ/mol

---

## Crystal structures (±1.2 kcal/mol per atom)

Li3RhH4
Space group Cmcm (No. 63), 32 atoms in the conventional cell
Cell: a = 3.751 Å, b = 8.848 Å, c = 8.759 Å
Li ×8 at 0.5000 0.8381 0.4300
Li ×4 at 0.5000 0.5105 0.2500
H ×8 at 0.0000 0.5639 0.1227
H ×8 at 0.0000 0.8322 0.3874
Rh ×4 at 0.0000 0.7019 0.2500
Volume 72.7 Å³ per formula unit, formation energy -78 kcal/mol

---

Li4RhH4
Space group I4/m (No. 87), 18 atoms in the conventional cell
Cell: a = 6.209 Å, c = 4.073 Å
Li ×8 at 0.7194 0.1136 0.5000
H ×8 at 0.2659 0.9338 0.0000
Rh ×2 at 0.0000 0.0000 0.0000
Volume 78.5 Å³ per formula unit, formation energy -84 kcal/mol

---

LiHS
Space group P4_2/mbc (No. 135), 24 atoms in the conventional cell
Cell: a = 7.778 Å, c = 6.077 Å
Li ×4 at 0.0000 0.5000 0.7500
Li ×4 at 0.0000 0.0000 0.2500
H ×8 at 0.2513 0.8106 0.0000
S ×8 at 0.2498 0.9830 0.0000
Volume 46.0 Å³ per formula unit, formation energy -62 kcal/mol

---

## Polymorphs of MgH2 (±7 meV/atom)

1) P4_2/mnm, 29.6 Å³ per formula unit, relative energy 0 meV/atom
   Mg: 6 H at 1.92–1.94 Å
   H: 3 Mg at 1.92–1.94 Å
2) Pbcn, 29.2 Å³ per formula unit, relative energy 1 meV/atom
   Mg: 6 H at 1.89–1.98 Å
   H: 3 Mg at 1.89–1.98 Å
3) Pa-3, 27.0 Å³ per formula unit, relative energy 35 meV/atom
   Mg: 6 H at 1.95 Å
   H: 3 Mg at 1.95 Å

---

## Crystal structures (±0.05 eV/atom)

MgMo2HO6
Space group P1 (No. 1), 10 atoms in the conventional cell
Cell: a = 3.824 Å, b = 4.031 Å, c = 7.175 Å, α = 84.42 °, β = 75.20 °, γ = 89.74 °
Mg ×1 at 0.7161 0.1948 0.4737
Mo ×1 at 0.0350 0.2186 0.8606
Mo ×1 at 0.9551 0.7652 0.1436
H ×1 at 0.1906 0.5021 0.5187
O ×1 at 0.9067 0.2588 0.1560
O ×1 at 0.0367 0.7240 0.8553
O ×1 at 0.5402 0.2278 0.8465
O ×1 at 0.4164 0.7525 0.1375
O ×1 at 0.1796 0.2616 0.5544
O ×1 at 0.7545 0.7178 0.4178
Volume 106.4 Å³ per formula unit, formation energy -2.017 eV/atom

---

MgH4N2O8
Space group P2_1/c (No. 14), 30 atoms in the conventional cell
Cell: a = 5.651 Å, b = 5.948 Å, c = 8.446 Å, β = 90.33 °
Mg ×2 at 0.5000 0.5000 0.5000
H ×4 at 0.0857 0.7202 0.4864
H ×4 at 0.7183 0.1686 0.6105
N ×4 at 0.2501 0.1544 0.7014
O ×4 at 0.7453 0.2505 0.5133
O ×4 at 0.2449 0.2713 0.5757
O ×4 at 0.5515 0.6196 0.7340
O ×4 at 0.9323 0.5798 0.7438
Volume 141.9 Å³ per formula unit, formation energy -1.036 eV/atom

---

MgH6PNO5
Space group Pmn2_1 (No. 31), 28 atoms in the conventional cell
Cell: a = 6.845 Å, b = 9.212 Å, c = 5.402 Å
Mg ×2 at 0.5000 0.8828 0.4416
P ×2 at 0.5000 0.7497 0.0212
H ×2 at 0.5000 0.4611 0.6832
H ×4 at 0.8833 0.8592 0.0519
H ×2 at 0.5000 0.5325 0.1743
H ×4 at 0.9458 0.7343 0.5043
N ×2 at 0.5000 0.4663 0.4923
O ×2 at 0.5000 0.0923 0.4834
O ×2 at 0.5000 0.5785 0.0109
O ×4 at 0.6750 0.8036 0.1742
O ×2 at 0.5000 0.7957 0.7555
Volume 170.3 Å³ per formula unit, formation energy -1.188 eV/atom

---

Mg3H48P4N2O30
Space group C2/m (No. 12), 174 atoms in the conventional cell
Cell: a = 33.996 Å, b = 6.996 Å, c = 6.133 Å, β = 91.53 °
Mg ×2 at 0.5000 0.0000 0.5000
Mg ×4 at 0.3334 0.5000 0.7448
P ×4 at 0.2949 0.0000 0.1182
P ×4 at 0.4533 0.5000 0.1588
H ×4 at 0.4128 0.0000 0.4415
H ×8 at 0.1212 0.6183 0.4198
H ×4 at 0.3660 0.0000 0.3456
H ×8 at 0.0462 0.3854 0.8432
H ×8 at 0.4602 0.2438 0.7855
H ×8 at 0.4556 0.6838 0.5458
H ×8 at 0.1030 0.1997 0.0851
H ×8 at 0.2321 0.2012 0.2986
H ×8 at 0.1417 0.3187 0.0654
H ×4 at 0.3874 0.5000 0.4162
H ×4 at 0.3452 0.5000 0.3023
H ×8 at 0.2076 0.7439 0.5005
H ×4 at 0.0060 0.0000 0.8117
H ×4 at 0.2222 0.5000 0.0904
H ×8 at 0.2035 0.1145 0.8859
N ×4 at 0.3839 0.0000 0.4859
O ×4 at 0.4596 0.0000 0.2453
O ×8 at 0.4654 0.7914 0.6347
O ×8 at 0.1289 0.2218 0.1567
O ×4 at 0.3590 0.5000 0.4430
O ×8 at 0.2050 0.7884 0.3492
O ×4 at 0.3100 0.5000 0.0581
O ×8 at 0.2190 0.3182 0.7694
O ×4 at 0.3396 0.0000 0.0905
O ×4 at 0.4368 0.5000 0.3877
O ×8 at 0.0576 0.1808 0.9680
Volume 729.1 Å³ per formula unit, formation energy -1.357 eV/atom

---

Mg3H28P4N2O24
Space group P-1 (No. 2), 61 atoms in the conventional cell
Cell: a = 6.666 Å, b = 7.587 Å, c = 10.709 Å, α = 105.05 °, β = 96.86 °, γ = 98.19 °
Mg ×1 at 0.0000 0.0000 0.0000
Mg ×2 at 0.6619 0.2387 0.4010
P ×2 at 0.7544 0.3385 0.1280
P ×2 at 0.7956 0.6955 0.5308
H ×2 at 0.8470 0.6157 0.2657
H ×2 at 0.0120 0.7751 0.7187
H ×2 at 0.6245 0.7840 0.0229
H ×2 at 0.8172 0.7310 0.0907
H ×2 at 0.2671 0.0514 0.2324
H ×2 at 0.2889 0.8815 0.1162
H ×2 at 0.6777 0.9389 0.2154
H ×2 at 0.6982 0.8843 0.3441
H ×2 at 0.8981 0.1813 0.5862
H ×2 at 0.7019 0.0388 0.5829
H ×2 at 0.3425 0.5855 0.1343
H ×2 at 0.4299 0.4562 0.2296
H ×2 at 0.1785 0.4335 0.1786
H ×2 at 0.3021 0.6282 0.2910
N ×2 at 0.3144 0.5267 0.2089
O ×2 at 0.6290 0.2984 0.9929
O ×2 at 0.9363 0.2352 0.1261
O ×2 at 0.6255 0.3064 0.2299
O ×2 at 0.8531 0.5544 0.1714
O ×2 at 0.0141 0.7739 0.6262
O ×2 at 0.6460 0.8101 0.5963
O ×2 at 0.7376 0.4936 0.5192
O ×2 at 0.8379 0.7419 0.4054
O ×2 at 0.7719 0.8295 0.0576
O ×2 at 0.1988 0.9680 0.1481
O ×2 at 0.6234 0.9567 0.2971
O ×2 at 0.7475 0.1622 0.5729
Volume 510.7 Å³ per formula unit, formation energy -1.616 eV/atom

---

MgH24P6N4O22
Space group P2_1/c (No. 14), 114 atoms in the conventional cell
Cell: a = 8.520 Å, b = 14.376 Å, c = 8.853 Å, β = 95.03 °
Mg ×2 at 0.0000 0.0000 0.0000
P ×4 at 0.8504 0.3337 0.6977
P ×4 at 0.5198 0.3321 0.7442
P ×4 at 0.7347 0.4515 0.9299
H ×4 at 0.2623 0.4243 0.6383
H ×4 at 0.1768 0.4799 0.7591
H ×4 at 0.0180 0.1443 0.8005
H ×4 at 0.1552 0.0749 0.7801
H ×4 at 0.5052 0.1482 0.8231
H ×4 at 0.6643 0.1017 0.9220
H ×4 at 0.6391 0.0883 0.7339
H ×4 at 0.5240 0.0321 0.8462
H ×4 at 0.2819 0.2494 0.4678
H ×4 at 0.1263 0.2453 0.5765
H ×4 at 0.2282 0.1490 0.5435
H ×4 at 0.1151 0.2018 0.4013
N ×4 at 0.5823 0.0930 0.8312
N ×4 at 0.1882 0.2117 0.4981
O ×4 at 0.6822 0.2844 0.7028
O ×4 at 0.8650 0.3899 0.8547
O ×4 at 0.9739 0.2611 0.7116
O ×4 at 0.8411 0.3999 0.5675
O ×4 at 0.5794 0.3895 0.8942
O ×4 at 0.4146 0.2572 0.7890
O ×4 at 0.4618 0.3974 0.6219
O ×4 at 0.2832 0.0423 0.6500
O ×4 at 0.7730 0.0501 0.5957
O ×4 at 0.1594 0.4469 0.6623
O ×4 at 0.0803 0.0951 0.8512
Volume 540.1 Å³ per formula unit, formation energy -1.529 eV/atom

---

MgH10P2N2O8
Space group P2_1/c (No. 14), 92 atoms in the conventional cell
Cell: a = 6.353 Å, b = 10.388 Å, c = 12.766 Å, β = 104.65 °
Mg ×4 at 0.4509 0.6952 0.8490
P ×4 at 0.2252 0.9675 0.8947
P ×4 at 0.4631 0.6886 0.5844
H ×4 at 0.1978 0.5386 0.5712
H ×4 at 0.1709 0.1868 0.8838
H ×4 at 0.4554 0.9425 0.5993
H ×4 at 0.4241 0.9618 0.7154
H ×4 at 0.8448 0.8252 0.8715
H ×4 at 0.8612 0.7157 0.9577
H ×4 at 0.0996 0.5598 0.7601
H ×4 at 0.0103 0.6519 0.8360
H ×4 at 0.9435 0.9205 0.6143
H ×4 at 0.1317 0.8195 0.6372
N ×4 at 0.2866 0.5792 0.5230
N ×4 at 0.2922 0.1206 0.8893
O ×4 at 0.3590 0.8863 0.8392
O ×4 at 0.9811 0.9654 0.8531
O ×4 at 0.4693 0.8028 0.5126
O ×4 at 0.4009 0.7193 0.6871
O ×4 at 0.4413 0.0078 0.6518
O ×4 at 0.7902 0.7394 0.8831
O ×4 at 0.1404 0.6072 0.8288
O ×4 at 0.9827 0.8349 0.5964
Volume 203.8 Å³ per formula unit, formation energy -1.457 eV/atom

---

MgH20N2S2O14
Space group P2_1/c (No. 14), 78 atoms in the conventional cell
Cell: a = 6.253 Å, b = 12.302 Å, c = 9.116 Å, β = 106.76 °
Mg ×2 at 0.5000 0.0000 0.5000
H ×4 at 0.1730 0.6445 0.9761
H ×4 at 0.1601 0.5585 0.0974
H ×4 at 0.5051 0.3109 0.1415
H ×4 at 0.5594 0.4016 0.2657
H ×4 at 0.4066 0.3809 0.7446
H ×4 at 0.1805 0.4141 0.7753
H ×4 at 0.1267 0.0798 0.8326
H ×4 at 0.0500 0.1807 0.9323
H ×4 at 0.1110 0.2087 0.7690
H ×4 at 0.3123 0.1710 0.9289
S ×4 at 0.7676 0.1309 0.0878
N ×4 at 0.1499 0.1604 0.8644
O ×4 at 0.3365 0.1044 0.3249
O ×4 at 0.7953 0.0685 0.4958
O ×4 at 0.4707 0.3860 0.1603
O ×4 at 0.5595 0.3262 0.6125
O ×4 at 0.9168 0.2233 0.0799
O ×4 at 0.8857 0.4383 0.7193
O ×4 at 0.7188 0.4326 0.4469
Volume 335.7 Å³ per formula unit, formation energy -1.232 eV/atom

---

## Mg3GH7 (P6_3/mmc), G = Mn, Tc and Re (±5 kJ/mol per atom)

| compound | a (Å) | c (Å) | G–H distance (Å) | formation energy (kJ/mol) |
| --- | --- | --- | --- | --- |
| Mg3MnH7 | 4.637 | 10.167 | 1.63 | -281 |
| Mg3TcH7 | 4.779 | 10.422 | 1.74 | -338 |
| Mg3ReH7 | 4.796 | 10.505 | 1.75 | -289 |